## Relaxed crystal structures (computed, ±0.05 eV per atom)

SrC8N6
Space group P31m (No. 157), 45 atoms in the conventional cell
Cell: a = 14.149 Å, c = 3.994 Å
Sr ×1; neighbours 9 N at 2.63–2.85 Å
Sr ×2; neighbours 9 N at 2.59–2.82 Å
C ×3; neighbours 3 C at 1.40 Å
C ×3; neighbours 1 N at 1.16 Å, 1 C at 1.41 Å
C ×6; neighbours 1 N at 1.17 Å, 1 C at 1.40 Å
C ×3; neighbours 3 C at 1.39 Å
C ×3; neighbours 1 N at 1.17 Å, 1 C at 1.39 Å
C ×6; neighbours 1 N at 1.16 Å, 1 C at 1.40 Å
N ×3; neighbours 1 C at 1.16 Å, 1 Sr at 2.85 Å
N ×6; neighbours 1 C at 1.17 Å, 2 Sr at 2.78–2.82 Å
N ×3; neighbours 1 C at 1.17 Å, 2 Sr at 2.63–2.73 Å
N ×6; neighbours 1 C at 1.16 Å, 1 Sr at 2.59 Å
Volume 230.8 Å³ per formula unit, formation energy 1.82 eV per formula unit
Same arrangement of atoms: BaC8N6

---

Zr4Ni2Al
Space group R3m (No. 160), 84 atoms in the conventional cell
Cell: a = 8.822 Å, c = 22.632 Å
Zr ×9; neighbours 4 Ni at 2.44–2.70 Å, 2 Al at 2.67–2.75 Å, 8 Zr at 3.09–4.21 Å
Zr ×9; neighbours 6 Ni at 2.78–3.34 Å, 9 Zr at 3.06–3.54 Å
Zr ×9; neighbours 2 Al at 2.98–3.09 Å, 4 Ni at 3.11–3.41 Å, 10 Zr at 3.17–3.43 Å
Zr ×9; neighbours 2 Al at 3.02 Å, 10 Zr at 3.13–3.54 Å, 4 Ni at 3.20–3.42 Å
Zr ×9; neighbours 4 Ni at 2.53–3.05 Å, 2 Al at 2.77 Å, 8 Zr at 3.04–3.74 Å
Zr ×3; neighbours 3 Ni at 2.75 Å, 9 Zr at 3.04–3.30 Å
Al ×9; neighbours 3 Ni at 2.53–2.68 Å, 6 Zr at 2.75–3.02 Å, 2 Al at 2.82 Å
Al ×3; neighbours 3 Ni at 2.58 Å, 6 Zr at 2.67–3.09 Å
Ni ×9; neighbours 8 Zr at 2.44–3.42 Å, 3 Ni at 2.50–2.62 Å
Ni ×3; neighbours 3 Al at 2.53 Å, 9 Zr at 2.78–3.26 Å
Ni ×9; neighbours 3 Al at 2.58–2.68 Å, 9 Zr at 2.70–3.41 Å
Ni ×3; neighbours 9 Zr at 2.44–3.34 Å, 3 Ni at 2.50 Å
Volume 127.1 Å³ per formula unit, formation energy -1.96 eV per formula unit

---

Ru2C2N8Cl3O5
Space group P1 (No. 1), 40 atoms in the conventional cell
Cell: a = 6.757 Å, b = 7.309 Å, c = 15.118 Å, α = 89.98 °, β = 78.62 °, γ = 89.82 °
Ru ×1; neighbours 3 N at 1.62–2.37 Å, 1 O at 1.89 Å, 2 Cl at 2.28–2.95 Å
Ru ×1; neighbours 3 N at 1.62–2.19 Å, 1 O at 1.95 Å, 1 Cl at 3.09 Å
Ru ×1; neighbours 3 N at 1.62–2.37 Å, 1 O at 1.89 Å, 2 Cl at 2.28–2.95 Å
Ru ×1; neighbours 3 N at 1.62–2.19 Å, 1 O at 1.95 Å, 1 Cl at 3.09 Å
C ×1; neighbours 2 O at 1.16 Å
C ×1; neighbours 2 O at 1.16 Å
C ×1; neighbours 2 O at 1.16 Å
C ×1; neighbours 2 O at 1.16 Å
N ×1; neighbours 1 N at 1.10 Å, 1 Ru at 2.37 Å
N ×1; neighbours 1 N at 1.10 Å, 1 Ru at 2.19 Å
N ×1; neighbours 1 N at 1.10 Å, 1 Ru at 2.37 Å
N ×1; neighbours 1 N at 1.10 Å, 1 Ru at 2.19 Å
N ×1; neighbours 1 N at 1.10 Å
N ×1; neighbours 1 N at 1.10 Å
N ×1; neighbours 1 N at 1.10 Å
N ×1; neighbours 1 N at 1.10 Å
N ×1; neighbours 1 Ru at 1.62 Å
N ×1; neighbours 1 Ru at 1.62 Å
N ×1; neighbours 1 Ru at 1.62 Å
N ×1; neighbours 1 Ru at 1.62 Å
N ×1; neighbours 1 Cl at 1.69 Å, 1 Ru at 1.94 Å
N ×1; neighbours 1 Cl at 1.68 Å, 1 Ru at 1.81 Å
N ×1; neighbours 1 Cl at 1.69 Å, 1 Ru at 1.94 Å
N ×1; neighbours 1 Cl at 1.68 Å, 1 Ru at 1.81 Å
Cl ×1; neighbours 1 Ru at 2.28 Å
Cl ×1; neighbours 1 Ru at 2.28 Å
Cl ×1; neighbours 1 N at 1.69 Å, 1 Ru at 2.95 Å
Cl ×1; neighbours 1 N at 1.68 Å, 1 Ru at 3.09 Å
Cl ×1; neighbours 1 N at 1.69 Å, 1 Ru at 2.95 Å
Cl ×1; neighbours 1 N at 1.68 Å, 1 Ru at 3.09 Å
O ×1; neighbours 2 Ru at 1.89–1.95 Å
O ×1; neighbours 2 Ru at 1.89–1.95 Å
O ×1; neighbours 1 C at 1.17 Å
O ×1; neighbours 1 C at 1.16 Å
O ×1; neighbours 1 C at 1.17 Å
O ×1; neighbours 1 C at 1.16 Å
O ×1; neighbours 1 C at 1.16 Å
O ×1; neighbours 1 C at 1.16 Å
O ×1; neighbours 1 C at 1.16 Å
O ×1; neighbours 1 C at 1.16 Å
Volume 366.0 Å³ per formula unit, formation energy -0.68 eV per formula unit

---

Li2Ni3WO8
Space group Cc (No. 9), 56 atoms in the conventional cell
Cell: a = 5.767 Å, b = 10.016 Å, c = 9.447 Å, β = 90.86 °
Li ×4; neighbours 4 O at 1.92–2.00 Å
Li ×4; neighbours 4 O at 1.78–1.97 Å
Ni ×4; neighbours 6 O at 1.95–2.11 Å
Ni ×4; neighbours 6 O at 1.84–2.27 Å
Ni ×4; neighbours 6 O at 1.84–2.23 Å
W ×4; neighbours 6 O at 1.82–2.07 Å
O ×4; neighbours 1 W at 1.82 Å, 1 Li at 1.97 Å, 2 Ni at 2.08–2.23 Å
O ×4; neighbours 2 Ni at 1.89–2.06 Å, 1 Li at 1.94 Å, 1 W at 2.03 Å
O ×4; neighbours 3 Ni at 1.84–1.96 Å, 1 Li at 2.00 Å
O ×4; neighbours 1 Li at 1.78 Å, 3 Ni at 1.85–1.95 Å
O ×4; neighbours 1 W at 1.90 Å, 1 Li at 1.93 Å, 2 Ni at 1.94–2.27 Å
O ×4; neighbours 1 Li at 1.92 Å, 1 W at 1.92 Å, 2 Ni at 2.03 Å
O ×4; neighbours 2 Ni at 1.90–2.08 Å, 1 Li at 1.94 Å, 1 W at 2.07 Å
O ×4; neighbours 1 W at 1.88 Å, 1 Li at 1.95 Å, 2 Ni at 1.98–2.11 Å
Volume 136.4 Å³ per formula unit, formation energy -23.80 eV per formula unit

---

Li4Cu3WO8
Space group P-1 (No. 2), 16 atoms in the conventional cell
Cell: a = 5.719 Å, b = 5.856 Å, c = 5.879 Å, α = 117.70 °, β = 115.47 °, γ = 93.10 °
Li ×1; neighbours 4 O at 2.12–2.29 Å
Li ×1; neighbours 6 O at 2.08–2.19 Å
Li ×1; neighbours 6 O at 1.95–2.49 Å
Li ×1; neighbours 6 O at 2.02–2.27 Å
Cu ×1; neighbours 6 O at 1.93–2.40 Å
Cu ×1; neighbours 6 O at 1.98–2.27 Å
Cu ×1; neighbours 6 O at 1.96–2.40 Å
W ×1; neighbours 6 O at 1.89–1.97 Å
O ×2; neighbours 3 Cu at 1.93–2.00 Å, 3 Li at 2.10–2.49 Å
O ×2; neighbours 1 W at 1.89 Å, 3 Li at 1.95–2.12 Å, 2 Cu at 2.27–2.40 Å
O ×2; neighbours 1 W at 1.97 Å, 2 Cu at 2.00–2.05 Å, 2 Li at 2.02–2.19 Å
O ×2; neighbours 1 W at 1.93 Å, 2 Cu at 1.98–2.40 Å, 3 Li at 2.03–2.29 Å
Volume 149.3 Å³ per formula unit, formation energy -27.16 eV per formula unit

---

Nd3NSe2O
Space group Cm (No. 8), 42 atoms in the conventional cell
Cell: a = 24.258 Å, b = 3.991 Å, c = 9.403 Å, β = 95.79 °
Nd ×2; neighbours 3 N at 2.32–2.37 Å, 5 Se at 3.15–3.77 Å
Nd ×2; neighbours 3 N at 2.31–2.36 Å, 5 Se at 3.19–3.81 Å
Nd ×2; neighbours 2 N at 2.35 Å, 2 O at 2.37–2.40 Å, 3 Se at 3.06–3.55 Å
Nd ×2; neighbours 4 O at 2.31–2.36 Å, 3 Se at 3.03–3.30 Å
Nd ×2; neighbours 1 N at 2.23 Å, 1 O at 2.40 Å, 4 Se at 2.92 Å
Nd ×2; neighbours 1 N at 2.16 Å, 5 Se at 2.90–3.13 Å
Nd ×2; neighbours 1 N at 2.15 Å, 5 Se at 2.90–3.17 Å
Nd ×2; neighbours 1 N at 2.27 Å, 2 O at 2.37 Å, 5 Se at 3.07–3.70 Å
Nd ×2; neighbours 3 O at 2.30–2.35 Å, 5 Se at 3.05–3.48 Å
Se ×2; neighbours 6 Nd at 2.90–3.15 Å
Se ×2; neighbours 6 Nd at 2.90–3.19 Å
Se ×2; neighbours 7 Nd at 2.96–3.81 Å
Se ×2; neighbours 7 Nd at 2.97–3.77 Å
Se ×2; neighbours 7 Nd at 2.93–3.55 Å
Se ×2; neighbours 7 Nd at 2.92–3.70 Å
N ×2; neighbours 4 Nd at 2.23–2.35 Å
N ×2; neighbours 4 Nd at 2.16–2.36 Å
N ×2; neighbours 4 Nd at 2.15–2.37 Å
O ×2; neighbours 4 Nd at 2.35–2.40 Å
O ×2; neighbours 4 Nd at 2.31–2.37 Å
O ×2; neighbours 4 Nd at 2.30–2.40 Å
Volume 151.0 Å³ per formula unit, formation energy -17.42 eV per formula unit

---

Mn6O7F5
Space group P1 (No. 1), 18 atoms in the conventional cell
Cell: a = 4.522 Å, b = 5.541 Å, c = 7.547 Å, α = 84.82 °, β = 88.54 °, γ = 88.05 °
Mn ×1; neighbours 4 O at 1.95–2.04 Å, 2 F at 2.05–2.08 Å
Mn ×1; neighbours 4 O at 1.85–2.10 Å, 2 F at 1.91–2.22 Å, 1 Mn at 2.81 Å
Mn ×1; neighbours 3 O at 1.85–1.94 Å, 3 F at 1.91–2.09 Å, 1 Mn at 2.81 Å
Mn ×1; neighbours 4 O at 1.80–1.95 Å, 2 F at 1.95–1.97 Å, 1 Mn at 2.76 Å
Mn ×1; neighbours 3 O at 1.90–1.94 Å, 3 F at 2.06–2.12 Å
Mn ×1; neighbours 3 O at 1.84–1.95 Å, 3 F at 1.91–2.03 Å, 1 Mn at 2.76 Å
O ×1; neighbours 3 Mn at 1.80–2.10 Å
O ×1; neighbours 3 Mn at 1.90–1.97 Å
O ×1; neighbours 3 Mn at 1.89–1.95 Å
O ×1; neighbours 3 Mn at 1.85–1.94 Å
O ×1; neighbours 3 Mn at 1.85–1.95 Å
O ×1; neighbours 3 Mn at 1.91–1.97 Å
O ×1; neighbours 3 Mn at 1.82–2.04 Å
F ×1; neighbours 3 Mn at 1.95–2.09 Å
F ×1; neighbours 3 Mn at 1.91–2.08 Å
F ×1; neighbours 3 Mn at 1.91–2.05 Å
F ×1; neighbours 3 Mn at 1.97–2.22 Å
F ×1; neighbours 3 Mn at 1.91–2.12 Å
Volume 188.1 Å³ per formula unit, formation energy -40.07 eV per formula unit

---

HBr
Space group Cm (No. 8), 4 atoms in the conventional cell
Cell: a = 6.914 Å, b = 4.106 Å, c = 4.130 Å, β = 126.37 °
H ×2; neighbours 1 Br at 1.42 Å
Br ×2; neighbours 1 H at 1.42 Å
Volume 47.2 Å³ per formula unit, formation energy -0.53 eV per formula unit


## Relaxed crystal structure (±0.03 eV/atom)

### Ho2Se3
Space group I-42d (No. 122), 80 atoms in the conventional cell
Cell: a = 8.588 Å, c = 25.742 Å
Ho ×16 at 0.1363 0.2606 0.4612; neighbours 8 Se at 2.81–3.27 Å
Ho ×8 at 0.5000 0.0000 0.4156; neighbours 8 Se at 2.84–3.10 Å
Ho ×8 at 0.2500 0.6167 0.3750; neighbours 8 Se at 2.85–3.19 Å
Se ×16 at 0.8202 0.0651 0.4344; neighbours 6 Ho at 2.84–3.27 Å
Se ×16 at 0.4304 0.3170 0.3944; neighbours 5 Ho at 2.82–3.09 Å
Se ×16 at 0.3226 0.5790 0.2672; neighbours 5 Ho at 2.81–3.10 Å
Volume 118.6 Å³ per formula unit, formation energy -2.127 eV/atom
Same arrangement of atoms: Nd2S3, Tm2Se3, Ce2Se3, La2S3